# Crystal structures (computed, machine-learned potential, ±0.03 eV/atom)

### V4Si4O13
Space group P-1 (No. 2), 42 atoms in the conventional cell
Cell: a = 6.774 Å, b = 7.691 Å, c = 9.911 Å, α = 68.31 °, β = 80.21 °, γ = 77.52 °
V ×2 at 0.0814 0.1954 0.9894; neighbours 6 O at 1.93–2.23 Å
V ×2 at 0.5770 0.1943 0.9872; neighbours 6 O at 2.06–2.24 Å
V ×2 at 0.5683 0.5506 0.6274; neighbours 6 O at 1.95–2.14 Å
V ×2 at 0.0793 0.5405 0.6198; neighbours 6 O at 2.11–2.48 Å
Si ×2 at 0.2656 0.5818 0.8322; neighbours 4 O at 1.62–1.66 Å
Si ×2 at 0.7315 0.8413 0.7207; neighbours 4 O at 1.60–1.62 Å
Si ×2 at 0.3807 0.1464 0.7093; neighbours 4 O at 1.57–1.63 Å
Si ×2 at 0.9311 0.1508 0.7061; neighbours 4 O at 1.57–1.64 Å
O ×2 at 0.3691 0.1061 0.8838; neighbours 1 Si at 1.63 Å, 3 V at 2.15–2.22 Å
O ×2 at 0.8812 0.0996 0.8834; neighbours 1 Si at 1.64 Å, 3 V at 2.13–2.24 Å
O ×2 at 0.1900 0.7295 0.9197; neighbours 1 Si at 1.62 Å, 2 V at 1.97–2.23 Å
O ×2 at 0.0996 0.4445 0.8479; neighbours 1 Si at 1.65 Å, 2 V at 1.93–2.12 Å
O ×2 at 0.4977 0.4683 0.8487; neighbours 1 Si at 1.63 Å, 2 V at 2.05 Å
O ×2 at 0.7205 0.7658 0.8967; neighbours 1 Si at 1.62 Å, 2 V at 2.02–2.16 Å
O ×2 at 0.4272 0.3566 0.6046; neighbours 1 Si at 1.63 Å, 3 V at 2.03–2.48 Å
O ×2 at 0.8382 0.3673 0.6114; neighbours 1 Si at 1.63 Å, 3 V at 2.08–2.35 Å
O ×2 at 0.2918 0.6832 0.6521; neighbours 1 Si at 1.66 Å, 2 V at 1.95–2.12 Å
O ×2 at 0.7809 0.6865 0.6423; neighbours 1 Si at 1.60 Å, 2 V at 2.01–2.11 Å
O ×2 at 0.1658 0.1522 0.6660; neighbours 2 Si at 1.57 Å
O ×2 at 0.5174 0.9714 0.6710; neighbours 2 Si at 1.59–1.61 Å
O ×2 at 0.8909 0.9878 0.6564; neighbours 2 Si at 1.59–1.61 Å
Volume 233.1 Å³ per formula unit, formation energy -2.763 eV/atom

---

### VSi4O10
Space group P4/ncc (No. 130), 60 atoms in the conventional cell, origin choice 2
Cell: a = 7.334 Å, c = 15.037 Å
V ×4 at 0.2500 0.2500 0.5703; neighbours 4 O at 1.80 Å
Si ×16 at 0.9293 0.5111 0.6471; neighbours 4 O at 1.61 Å
O ×16 at 0.0355 0.3651 0.5865; neighbours 1 Si at 1.61 Å, 1 V at 1.80 Å
O ×16 at 0.0007 0.2854 0.3744; neighbours 2 Si at 1.61 Å
O ×8 at 0.4646 0.9646 0.2500; neighbours 2 Si at 1.61 Å
Volume 202.2 Å³ per formula unit, formation energy -2.843 eV/atom

---

### V2Si2O7
Space group P-1 (No. 2), 11 atoms in the conventional cell
Cell: a = 4.616 Å, b = 5.099 Å, c = 5.274 Å, α = 105.81 °, β = 96.43 °, γ = 97.81 °
V ×2 at 0.9920 0.3219 0.6911; neighbours 6 O at 1.96–2.16 Å
Si ×2 at 0.4054 0.2288 0.2306; neighbours 4 O at 1.59–1.64 Å
O ×1 at 0.5000 0.0000 0.0000; neighbours 2 Si at 1.59 Å
O ×2 at 0.7266 0.4033 0.3941; neighbours 1 Si at 1.63 Å, 2 V at 1.96–2.05 Å
O ×2 at 0.2097 0.4076 0.0850; neighbours 1 Si at 1.64 Å, 2 V at 1.97–2.11 Å
O ×2 at 0.2117 0.0694 0.3996; neighbours 1 Si at 1.62 Å, 2 V at 1.99–2.16 Å
Volume 116.9 Å³ per formula unit, formation energy -2.857 eV/atom